Polymorphs of K2P3 (computed, ±7 meV/atom)

1) Fmmm, 138.5 Å³ per formula unit, energy above the lowest 0 meV/atom; a = 8.503 Å, b = 9.231 Å, c = 14.117 Å
   K (0.250, 0.250, 0.750): 8 P at 3.38–3.42 Å, 8 K at 4.13–4.62 Å
   K (0.500, 0.773, 0.000): 10 P at 3.31–3.36 Å, 8 K at 4.13–5.03 Å
   P (0.781, 0.000, 0.924): 2 P at 2.15 Å, 6 K at 3.31–3.38 Å
   P (0.000, 0.000, 0.847): 2 P at 2.16 Å, 6 K at 3.32–3.42 Å
2) Fddd, 138.8 Å³ per formula unit, energy above the lowest 0 meV/atom; a = 8.224 Å, b = 14.594 Å, c = 18.506 Å; origin choice 2
   K (0.125, 0.625, 0.751): 8 P at 3.38–3.43 Å, 8 K at 4.12–4.65 Å
   K (0.875, 0.875, 0.511): 10 P at 3.29–3.36 Å, 8 K at 4.12–5.04 Å
   P (0.602, 0.801, 0.877): 2 P at 2.15 Å, 6 K at 3.29–3.43 Å
   P (0.125, 0.978, 0.625): 2 P at 2.15 Å, 6 K at 3.31–3.43 Å

---

Polymorphs of K2PbO3 (±0.9 kcal/mol)

A) P6_3/mcm, 94.5 Å³ per formula unit, relative energy 0.0 kcal/mol; a = 5.955 Å, c = 12.307 Å
   K (0.690, 0.690, 0.750): 6 O at 2.58–2.81 Å
   K (0.000, 0.000, 0.500): 6 O at 2.61 Å
   Pb (0.333, 0.667, 0.000): 6 O at 2.22 Å
   O (0.613, 0.613, 0.400): 2 Pb at 2.22 Å, 4 K at 2.58–2.81 Å
B) Cmc2_1, 108.5 Å³ per formula unit, relative energy 3.1 kcal/mol; a = 10.550 Å, b = 6.916 Å, c = 5.948 Å
   K (0.337, 0.140, 0.263): 6 O at 2.64–3.07 Å
   Pb (0.500, 0.400, 0.732): 5 O at 2.01–2.19 Å
   O (0.867, 0.967, 0.996): 2 Pb at 2.16–2.19 Å, 4 K at 2.66–3.07 Å
   O (0.500, 0.876, 0.124): 1 Pb at 2.01 Å, 4 K at 2.64–2.75 Å
C) Pnma, 107.9 Å³ per formula unit, relative energy 2.9 kcal/mol; a = 5.958 Å, b = 10.482 Å, c = 6.912 Å
   K (0.269, 0.914, 0.390): 6 O at 2.65–3.03 Å
   Pb (0.232, 0.750, 0.850): 5 O at 2.01–2.19 Å
   O (0.494, 0.884, 0.781): 2 Pb at 2.15–2.19 Å, 4 K at 2.73–3.03 Å
   O (0.627, 0.750, 0.374): 1 Pb at 2.01 Å, 4 K at 2.65–2.75 Å